## Crystal structures (calculated, ±0.05 eV per atom)

### Mg2Si3
Space group Cm (No. 8), 40 atoms in the conventional cell
Cell: a = 9.770 Å, b = 4.117 Å, c = 17.957 Å, β = 91.52 °
Mg ×2 at 0.8838 0.0000 0.1997
Mg ×2 at 0.5114 0.0000 0.8078
Mg ×2 at 0.6539 0.5000 0.0963
Mg ×2 at 0.7292 0.5000 0.9160
Mg ×2 at 0.7263 0.5000 0.7106
Mg ×2 at 0.6888 0.5000 0.2957
Mg ×2 at 0.8329 0.0000 0.5753
Mg ×2 at 0.9211 0.0000 0.3969
Si ×2 at 0.8052 0.0000 0.0316
Si ×2 at 0.9452 0.0000 0.9266
Si ×2 at 0.9370 0.5000 0.0904
Si ×2 at 0.5681 0.0000 0.9815
Si ×2 at 0.9356 0.0000 0.7133
Si ×2 at 0.9667 0.5000 0.2994
Si ×2 at 0.5169 0.0000 0.5144
Si ×2 at 0.7779 0.5000 0.4643
Si ×2 at 0.6304 0.5000 0.5669
Si ×2 at 0.6378 0.0000 0.4006
Si ×2 at 0.6054 0.0000 0.1930
Si ×2 at 0.7911 0.0000 0.8195
Volume 90.2 Å³ per formula unit, formation energy 0.51 eV per formula unit

---

### Mg5Si6
Space group P1 (No. 1), 22 atoms in the conventional cell
Cell: a = 5.535 Å, b = 5.698 Å, c = 13.413 Å, α = 98.26 °, β = 90.38 °, γ = 93.00 °
Mg ×1 at 0.9858 0.0038 0.9939
Mg ×1 at 0.5827 0.9431 0.5689
Mg ×1 at 0.1929 0.6320 0.6382
Mg ×1 at 0.8019 0.1129 0.3805
Mg ×1 at 0.9894 0.5534 0.1370
Mg ×1 at 0.1915 0.1396 0.7779
Mg ×1 at 0.2558 0.6520 0.3796
Mg ×1 at 0.2186 0.1040 0.2372
Mg ×1 at 0.4626 0.3941 0.9739
Mg ×1 at 0.7190 0.7308 0.7941
Si ×1 at 0.4805 0.9094 0.9711
Si ×1 at 0.7612 0.0965 0.1790
Si ×1 at 0.5596 0.4622 0.5106
Si ×1 at 0.0698 0.0543 0.5781
Si ×1 at 0.9570 0.4414 0.9271
Si ×1 at 0.4614 0.7712 0.1317
Si ×1 at 0.5504 0.4533 0.2256
Si ×1 at 0.8037 0.3694 0.6437
Si ×1 at 0.2161 0.6916 0.8422
Si ×1 at 0.2903 0.1466 0.4376
Si ×1 at 0.7745 0.6315 0.3770
Si ×1 at 0.6825 0.2070 0.7914
Volume 209.0 Å³ per formula unit, formation energy 0.88 eV per formula unit